## Relaxed crystal structures (computed, machine-learned potential, ±0.05 eV per atom)

NiVP2O8
Space group P2_1/m (No. 11), 24 atoms in the conventional cell
Cell: a = 4.676 Å, b = 5.664 Å, c = 9.703 Å, β = 90.66 °
V ×2 at 0.9358 0.7500 0.2231; neighbours 6 O at 1.87–2.02 Å
Ni ×2 at 0.4388 0.2500 0.2727; neighbours 6 O at 1.94–2.23 Å
P ×2 at 0.0923 0.7500 0.9144; neighbours 4 O at 1.49–1.58 Å
P ×2 at 0.6291 0.2500 0.5923; neighbours 4 O at 1.48–1.57 Å
O ×2 at 0.8150 0.2500 0.9346; neighbours 1 P at 1.52 Å, 1 V at 1.93 Å
O ×2 at 0.7756 0.7500 0.8997; neighbours 1 P at 1.49 Å, 1 Ni at 1.94 Å
O ×2 at 0.3107 0.2500 0.6268; neighbours 1 P at 1.53 Å, 1 V at 1.87 Å
O ×2 at 0.3287 0.7500 0.5590; neighbours 1 P at 1.48 Å, 1 Ni at 1.95 Å
O ×4 at 0.2352 0.9641 0.8370; neighbours 1 P at 1.58 Å, 1 V at 1.90 Å, 1 Ni at 2.23 Å
O ×4 at 0.7864 0.0447 0.6702; neighbours 1 P at 1.57 Å, 1 V at 2.02 Å, 1 Ni at 2.05 Å
Volume 128.5 Å³ per formula unit, formation energy −27.29 eV per formula unit

Na5La3NbSiP5O24
Space group P1 (No. 1), 117 atoms in the conventional cell
Cell: a = 9.067 Å, b = 9.107 Å, c = 22.963 Å, α = 89.01 °, β = 89.72 °, γ = 60.52 °
Na: neighbours 5 to 8 O at 2.23–3.04 Å
La: neighbours 6 to 10 O at 2.29–3.40 Å
Nb: neighbours 6 O at 1.87–2.14 Å
Si: neighbours 4 O at 1.58–1.69 Å
P: neighbours 4 O at 1.50–1.59 Å
O: neighbours 0 to 1 P at 1.50–1.59 Å, 0 to 3 Na at 2.23–3.04 Å, 0 to 2 La at 2.29–3.40 Å, 0 to 1 Si at 1.58–1.69 Å, 0 to 1 Nb at 1.87–2.14 Å
Volume 550.1 Å³ per formula unit, formation energy −114.05 eV per formula unit

V6GaSn
Space group Pm-3 (No. 200), 8 atoms in the conventional cell
Cell: a = 4.880 Å
V ×6 at 0.5000 0.0000 0.2416; neighbours 10 V at 2.36–2.99 Å, 2 Ga at 2.71 Å, 2 Sn at 2.75 Å
Ga ×1 at 0.0000 0.0000 0.0000; neighbours 12 V at 2.71 Å
Sn ×1 at 0.5000 0.5000 0.5000; neighbours 12 V at 2.75 Å
Volume 116.2 Å³ per formula unit, formation energy −1.41 eV per formula unit
Same arrangement of atoms: Nb6RuRh, Nb6RhPd, V6SiGe, V6FeNi

LiZn2Pr2P2O2
Space group R3m (No. 160), 27 atoms in the conventional cell
Cell: a = 3.973 Å, c = 32.966 Å
Li ×3 at 0.0000 0.0000 0.6049; neighbours 3 P at 2.31 Å, 4 Zn at 2.54–2.82 Å, 3 Pr at 3.33 Å
Pr ×3 at 0.3333 0.6667 0.4349; neighbours 4 O at 2.37 Å, 3 P at 3.09 Å, 3 Zn at 3.61 Å
Pr ×3 at 0.6667 0.3333 0.6781; neighbours 4 O at 2.36 Å, 3 P at 3.14 Å, 3 Li at 3.33 Å, 1 Zn at 3.51 Å
Zn ×3 at 0.0000 0.0000 0.5193; neighbours 3 P at 2.40 Å, 1 Li at 2.82 Å, 3 Zn at 2.87 Å, 3 Pr at 3.61 Å
Zn ×3 at 0.6667 0.3333 0.5717; neighbours 4 P at 2.45–2.67 Å, 3 Li at 2.54 Å, 3 Zn at 2.87 Å, 1 Pr at 3.51 Å
P ×3 at 0.3333 0.6667 0.6131; neighbours 3 Li at 2.31 Å, 3 Zn at 2.67 Å, 3 Pr at 3.14 Å
P ×3 at 0.6667 0.3333 0.4975; neighbours 4 Zn at 2.40–2.45 Å, 3 Pr at 3.09 Å
O ×3 at 0.0000 0.0000 0.6962; neighbours 4 Pr at 2.37 Å
O ×3 at 0.0000 0.0000 0.4165; neighbours 4 Pr at 2.36 Å
Volume 150.2 Å³ per formula unit, formation energy −15.83 eV per formula unit

## Relaxed crystal structure (±0.03 eV/atom)

Mo2WTe2Se4
Space group P3m1 (No. 156), 9 atoms in the conventional cell
Cell: a = 3.349 Å, c = 29.771 Å
Te ×1 at 0.6667 0.3333 0.4094
Te ×1 at 0.6667 0.3333 0.2840
Mo ×1 at 0.6667 0.3333 0.1194
Mo ×1 at 0.0000 0.0000 0.3467
W ×1 at 0.6667 0.3333 0.5749
Se ×1 at 0.0000 0.0000 0.0643
Se ×1 at 0.0000 0.0000 0.5195
Se ×1 at 0.0000 0.0000 0.1746
Se ×1 at 0.0000 0.0000 0.6301
Volume 289.2 Å³ per formula unit, formation energy -0.524 eV/atom